Relaxed crystal structures (computed, machine-learned potential, ±5 kJ/mol per atom)

### NaLaHfSnO6
Space group F-43m (No. 216), 40 atoms in the conventional cell
Cell: a = 8.079 Å
Na ×4 at 0.5000 0.5000 0.0000; neighbours 12 O at 2.86 Å
La ×4 at 0.5000 0.5000 0.5000; neighbours 12 O at 2.86 Å
Hf ×4 at 0.7500 0.7500 0.2500; neighbours 6 O at 2.03 Å
Sn ×4 at 0.2500 0.2500 0.7500; neighbours 6 O at 2.01 Å
O ×24 at 0.5016 0.7500 0.7500; neighbours 1 Sn at 2.01 Å, 1 Hf at 2.03 Å, 2 La at 2.86 Å, 2 Na at 2.86 Å
Volume 131.8 Å³ per formula unit, formation energy −2825 kJ/mol

### Pm2AgAu
Space group Fm-3m (No. 225), 16 atoms in the conventional cell
Cell: a = 7.284 Å
Pm ×8 at 0.2500 0.7500 0.7500; neighbours 4 Ag at 3.15 Å, 4 Au at 3.15 Å, 6 Pm at 3.64 Å
Ag ×4 at 0.0000 0.0000 0.5000; neighbours 8 Pm at 3.15 Å
Au ×4 at 0.0000 0.0000 0.0000; neighbours 8 Pm at 3.15 Å
Volume 96.6 Å³ per formula unit, formation energy −197 kJ/mol

### Dy2Ni2Al
Space group Immm (No. 71), 10 atoms in the conventional cell
Cell: a = 4.146 Å, b = 5.365 Å, c = 8.327 Å
Dy ×4 at 0.5000 0.5000 0.7018; neighbours 6 Ni at 2.86–2.95 Å, 4 Al at 3.17–3.23 Å, 7 Dy at 3.36–4.15 Å
Al ×2 at 0.5000 0.0000 0.5000; neighbours 4 Ni at 2.51 Å, 8 Dy at 3.17–3.23 Å
Ni ×4 at 0.5000 0.7643 0.0000; neighbours 2 Al at 2.51 Å, 2 Ni at 2.53–2.84 Å, 6 Dy at 2.86–2.95 Å
Volume 92.6 Å³ per formula unit, formation energy −265 kJ/mol